# Relaxed crystal structure (computed, machine-learned potential, ±0.05 eV per atom)

TbNi2Ge2
Space group I4/mmm (No. 139), 10 atoms in the conventional cell
Cell: a = 4.023 Å, c = 9.811 Å
Tb ×2 at 0.0000 0.0000 0.0000; neighbours 10 Ge at 3.11–3.65 Å, 8 Ni at 3.17 Å, 4 Tb at 4.02 Å
Ni ×4 at 0.0000 0.5000 0.2500; neighbours 4 Ge at 2.34 Å, 4 Ni at 2.84 Å, 4 Tb at 3.17 Å
Ge ×4 at 0.5000 0.5000 0.1275; neighbours 4 Ni at 2.34 Å, 1 Ge at 2.50 Å, 5 Tb at 3.11–3.65 Å
Volume 79.4 Å³ per formula unit, formation energy -3.85 eV per formula unit
Same arrangement of atoms: CeNi2Si2, NdRu2P2, EuRu2Ge2, UCo2Ge2